# Relaxed crystal structure (calculated, ±3 kJ/mol per atom)

Cr4O15
Space group P1 (No. 1), 38 atoms in the conventional cell
Cell: a = 7.900 Å, b = 8.449 Å, c = 9.182 Å, α = 90.72 °, β = 92.76 °, γ = 109.25 °
Cr ×1 at 0.4266 0.4060 0.8612
Cr ×1 at 0.4213 0.9223 0.1713
Cr ×1 at 0.0592 0.2085 0.0243
Cr ×1 at 0.0869 0.7244 0.9436
Cr ×1 at 0.4515 0.7161 0.6414
Cr ×1 at 0.4394 0.1738 0.4491
Cr ×1 at 0.8449 0.8047 0.5376
Cr ×1 at 0.8550 0.3100 0.4233
O ×1 at 0.4736 0.5379 0.9929
O ×1 at 0.4495 0.0804 0.0737
O ×1 at 0.5276 0.8410 0.7774
O ×1 at 0.4095 0.3058 0.3386
O ×1 at 0.2263 0.2487 0.8894
O ×1 at 0.2267 0.7633 0.1109
O ×1 at 0.6055 0.7627 0.5050
O ×1 at 0.6572 0.2492 0.5294
O ×1 at 0.1144 0.3660 0.1323
O ×1 at 0.1694 0.8828 0.8486
O ×1 at 0.5846 0.3311 0.8502
O ×1 at 0.5894 0.8617 0.1592
O ×1 at 0.4126 0.5103 0.6964
O ×1 at 0.4094 0.9838 0.3550
O ×1 at 0.0210 0.8444 0.3966
O ×1 at 0.0999 0.3791 0.4914
O ×1 at 0.8072 0.1593 0.9932
O ×1 at 0.8374 0.6896 0.9178
O ×1 at 0.0688 0.0477 0.1066
O ×1 at 0.1071 0.5636 0.8668
O ×1 at 0.9126 0.9677 0.6396
O ×1 at 0.8420 0.4586 0.3255
O ×1 at 0.2697 0.7356 0.5778
O ×1 at 0.2996 0.1435 0.5723
O ×1 at 0.8635 0.6480 0.6209
O ×1 at 0.8368 0.1497 0.3248
O ×1 at 0.0040 0.3513 0.6057
O ×1 at 0.8664 0.8190 0.3267
O ×1 at 0.8717 0.6848 0.0575
O ×1 at 0.8757 0.1842 0.8662
Volume 288.8 Å³ per formula unit, formation energy -2148 kJ/mol